# Relaxed crystal structure (calculated, machine-learned potential, ±5 kJ/mol per atom)

### Ti2CrAl
Space group P4/mmm (No. 123), 4 atoms in the conventional cell
Cell: a = 3.145 Å, c = 6.138 Å
Ti ×2 at 0.5000 0.5000 0.2714; neighbours 4 Cr at 2.63 Å, 4 Al at 2.78 Å, 6 Ti at 2.81–3.33 Å
Al ×1 at 0.0000 0.0000 0.0000; neighbours 8 Ti at 2.78 Å, 2 Cr at 3.07 Å
Cr ×1 at 0.0000 0.0000 0.5000; neighbours 8 Ti at 2.63 Å, 2 Al at 3.07 Å, 4 Cr at 3.15 Å
Volume 60.7 Å³ per formula unit, formation energy −90 kJ/mol
Same arrangement of atoms: Pd2CuAl, MgAg2Zn

# Relaxed crystal structure (±0.7 kcal/mol per atom)

CaLu2SnO6
Space group Fm-3m (No. 225), 40 atoms in the conventional cell
Cell: a = 8.109 Å
Ca ×4 at 0.0000 0.5000 0.5000
Lu ×8 at 0.2500 0.2500 0.2500
Sn ×4 at 0.5000 0.0000 0.0000
O ×24 at 0.2580 0.5000 0.5000
Volume 133.3 Å³ per formula unit, formation energy -560 kcal/mol
Same arrangement of atoms: K2NaLaCl6, Rb2LaAuCl6, RbK2YCl6, K2LiSbF6